## RbMgFeMo2O8 polymorphs (calculated, machine-learned potential, ±2 kcal/mol)

a) P1, 191.9 Å³ per formula unit, energy above the lowest 0.0 kcal/mol
   Rb: 12 O at 2.88–3.34 Å
   Mg: 4 O at 1.96–1.98 Å
   Fe: 6 O at 2.07–2.20 Å
   Mo: 4 O at 1.73–1.89 Å
   O: 1 Mo at 1.73–1.89 Å, 0 to 1 Mg at 1.96–1.98 Å, 0 to 1 Fe at 2.07–2.20 Å, 1 to 3 Rb at 2.88–3.34 Å
b) P3, 293.9 Å³ per formula unit, energy above the lowest 55.6 kcal/mol
   Rb: 6 O at 2.96–3.31 Å
   Mg: 3 O at 2.02 Å
   Fe: 6 O at 2.02–2.20 Å
   Mo: 4 O at 1.70–1.80 Å
   O: 1 Mo at 1.70–1.80 Å, 0 to 1 Mg at 2.02 Å, 0 to 1 Fe at 2.02–2.20 Å, 0 to 3 Rb at 2.96–3.31 Å

---

## Rb2KMoO3F3 polymorphs (±6 kJ/mol)

1) Fmm2, 175.4 Å³ per formula unit, relative energy 0.0 kJ/mol
   K: 3 F at 2.46–2.48 Å, 3 O at 2.59–2.66 Å
   Rb: 6 O at 2.98–3.45 Å, 6 F at 3.07–3.21 Å
   Mo: 3 O at 1.74–1.79 Å, 3 F at 2.00–2.19 Å
   O: 1 Mo at 1.79 Å, 1 K at 2.59 Å, 4 Rb at 2.98–3.45 Å
   O: 1 Mo at 1.74 Å, 1 K at 2.66 Å, 4 Rb at 3.15 Å
   F: 1 Mo at 2.00 Å, 1 K at 2.48 Å, 4 Rb at 3.07–3.21 Å
   F: 1 Mo at 2.19 Å, 1 K at 2.46 Å, 4 Rb at 3.11 Å
2) P4_2nm, 175.7 Å³ per formula unit, relative energy 0.8 kJ/mol
   K: 3 F at 2.44–2.46 Å, 3 O at 2.65 Å
   Rb: 6 O at 2.98–3.41 Å, 6 F at 3.08–3.25 Å
   Mo: 3 O at 1.74–1.80 Å, 3 F at 1.98–2.18 Å
   O: 1 Mo at 1.80 Å, 1 K at 2.66 Å, 4 Rb at 2.98–3.41 Å
   O: 1 Mo at 1.74 Å, 1 K at 2.65 Å, 4 Rb at 3.15 Å
   F: 1 Mo at 2.18 Å, 1 K at 2.46 Å, 4 Rb at 3.12 Å
   F: 1 Mo at 1.98 Å, 1 K at 2.44 Å, 4 Rb at 3.08–3.25 Å

---

## Crystal structure (±3 kJ/mol per atom)

### Rb2LiMoF6
Space group Fm-3m (No. 225), 40 atoms in the conventional cell
Cell: a = 8.278 Å
Rb ×8; neighbours 12 F at 2.93 Å
Li ×4; neighbours 6 F at 2.09 Å
Mo ×4; neighbours 6 F at 2.05 Å
F ×24; neighbours 1 Mo at 2.05 Å, 1 Li at 2.09 Å, 4 Rb at 2.93 Å
Volume 141.8 Å³ per formula unit, formation energy -2791 kJ/mol
Same arrangement of atoms: Cs2LiTaCl6, Sr2CaWO6, K2HgYCl6, Sr2GdWO6

---

## Crystal structure (±0.03 eV per atom)

### Rb4NO
Space group P-1 (No. 2), 6 atoms in the conventional cell
Cell: a = 4.678 Å, b = 5.041 Å, c = 6.885 Å, α = 89.63 °, β = 84.65 °, γ = 89.99 °
Rb ×2; neighbours 2 O at 2.86–2.88 Å, 2 N at 3.09 Å
Rb ×2; neighbours 2 N at 2.68–3.18 Å, 2 O at 3.01–3.05 Å
N ×1; neighbours 8 Rb at 2.68–3.18 Å
O ×1; neighbours 8 Rb at 2.86–3.05 Å
Volume 161.7 Å³ per formula unit, formation energy -1.20 eV per formula unit